# Crystal structures of CsPSO2 (calculated, machine-learned potential, ±7 meV/atom)

1) P2_1/c, 115.5 Å³ per formula unit, relative energy 0 meV/atom
   Cs: 4 to 5 O at 2.96–4.04 Å, 4 to 5 S at 3.53–4.24 Å
   P: 3 O at 1.48–1.63 Å, 1 S at 1.95 Å
   S: 1 P at 1.95 Å, 4 to 5 Cs at 3.53–4.24 Å
   O: 1 to 2 P at 1.48–1.63 Å, 1 to 3 Cs at 2.96–4.04 Å
2) P-1, 112.8 Å³ per formula unit, relative energy 2 meV/atom
   Cs: 4 to 6 O at 2.94–4.06 Å, 5 S at 3.61–4.20 Å
   P: 3 O at 1.48–1.63 Å, 1 S at 1.96 Å
   S: 1 P at 1.96 Å, 5 Cs at 3.61–4.20 Å
   O: 1 to 2 P at 1.48–1.63 Å, 2 to 3 Cs at 2.94–4.06 Å

# Crystal structures of CsPbI3 (±3 kJ/mol)

1) Pnma, 215.7 Å³ per formula unit, energy above the lowest 0.0 kJ/mol
   Cs: 9 I at 3.84–4.05 Å
   Pb: 6 I at 3.05–3.38 Å
   I: 2 Pb at 3.21 Å, 3 Cs at 3.89–3.94 Å
   I: 3 Pb at 3.25–3.38 Å, 2 Cs at 3.94–4.05 Å
   I: 1 Pb at 3.05 Å, 4 Cs at 3.84 Å
2) Pnma, 227.9 Å³ per formula unit, energy above the lowest 12.3 kJ/mol
   Cs: 9 I at 3.79–4.52 Å
   Pb: 6 I at 3.16–3.19 Å
   I: 2 Pb at 3.16 Å, 3 Cs at 3.79–4.52 Å
   I: 2 Pb at 3.18 Å, 3 Cs at 3.80–4.09 Å
3) Pm-3m, 239.6 Å³ per formula unit, energy above the lowest 29.6 kJ/mol
   Cs: 12 I at 4.39 Å
   Pb: 6 I at 3.11 Å
   I: 2 Pb at 3.11 Å, 4 Cs at 4.39 Å

# Crystal structures of CsPrP4O12 (±3 kcal/mol)

a) P2_1, 283.9 Å³ per formula unit, energy above the lowest 4.9 kcal/mol; a = 7.144 Å, b = 9.193 Å, c = 8.766 Å, β = 99.5 °
   Cs: 11 O at 3.01–3.92 Å
   Pr: 8 O at 2.37–2.55 Å
   P: 4 O at 1.47–1.61 Å
   O: 1 to 2 P at 1.47–1.61 Å, 0 to 1 Pr at 2.37–2.55 Å, 0 to 2 Cs at 3.01–3.92 Å
b) P2_1/c, 253.4 Å³ per formula unit, energy above the lowest 0.0 kcal/mol; a = 10.443 Å, b = 9.043 Å, c = 12.981 Å, β = 124.2 °
   Cs: 14 O at 3.06–3.97 Å
   Pr: 8 O at 2.39–2.50 Å
   P: 4 O at 1.48–1.61 Å
   O: 1 to 2 P at 1.48–1.61 Å, 0 to 1 Pr at 2.39–2.50 Å, 0 to 2 Cs at 3.06–3.97 Å

# Crystal structures of CsRb3 (±3 kJ/mol)

a) I4/mmm, 363.6 Å³ per formula unit, energy above the lowest 0.0 kJ/mol
   Cs: 12 Rb at 5.04 Å
   Rb: 4 Cs at 5.04 Å, 8 Rb at 5.04 Å
   Rb: 8 Rb at 5.04 Å, 4 Cs at 5.05 Å

b) C2, 374.1 Å³ per formula unit, energy above the lowest 0.4 kJ/mol
   Cs: 12 Rb at 5.08–5.11 Å
   Rb: 4 Cs at 5.09–5.11 Å, 8 Rb at 5.09–5.11 Å
   Rb: 4 Cs at 5.08–5.10 Å, 8 Rb at 5.09 Å

c) P6_3/mmc, 363.0 Å³ per formula unit, energy above the lowest 0.4 kJ/mol
   Cs: 12 Rb at 5.05–5.07 Å
   Rb: 8 Rb at 4.96–5.13 Å, 4 Cs at 5.05–5.07 Å

d) Fm-3m, 355.7 Å³ per formula unit, energy above the lowest 0.4 kJ/mol
   Cs: 14 Rb at 4.87–5.62 Å
   Rb: 4 Rb at 4.87 Å, 4 Cs at 4.87 Å
   Rb: 8 Rb at 4.87 Å, 6 Cs at 5.62 Å